Lowest-energy products of mixtures of solids, 0 K (calculated)

MgI2 + In: no products of lower energy found
MnO + Ac2O3: no products of lower energy found
CrTe3 + 3 Be = Cr + 3 BeTe   −234 ± 30 kJ/mol
3 PuO2 + 4 Ac = 3 Pu + 2 Ac2O3   −399 ± 20 kJ/mol
LiBr + ThBr4: no products of lower energy found
LiBr + YbBr3: no products of lower energy found


MgSe + PbSe: no products of lower energy found

SnCl2 + Mn = Sn + MnCl2
Formation energies (kJ/mol): SnCl2 -334; Mn 0; Sn 0; MnCl2 -494.
ΔE = 1×(0) + 1×(-494) − 1×(-334) − 1×(0) = -160 ± 8 kJ/mol

10 Ag2S + 5 SnS2 = Ag4Sn3S8 + 2 Ag8SnS6
Formation energies (kJ/mol): Ag2S -29.77; SnS2 -149.08; Ag4Sn3S8 -537.87; Ag8SnS6 -307.94.
ΔE = 1×(-537.87) + 2×(-307.94) − 10×(-29.77) − 5×(-149.08) ≈ -111 ± 90 kJ/mol

CoF3 + MgF2: no products of lower energy found


ReS2 + 4 Li → Re + 2 Li2S   -171 ± 6 kcal/mol
15 ReF7 + 21 V → 8 Re + 7 ReF6 + 21 VF3   -3128 ± 18 kcal/mol
GeSe2 + Dy2Se3: no products of lower energy found


BiBr3 + Sc -> Bi + ScBr3
Formation energies (eV): BiBr3 −2.70; Sc 0.00; Bi 0.00; ScBr3 −7.37.
ΔE = 1×(0.00) + 1×(−7.37) − 1×(−2.70) − 1×(0.00) = −4.67 ± 0.1 eV

KCl + ZrCl4: no products of lower energy found

CaF2 + V: no products of lower energy found

12 GeTe + 6 Tb2Te3 -> 12 Ge + Tb5Te9 + 7 TbTe3
Formation energies (eV): GeTe −0.132; Tb2Te3 −8.157; Ge 0.000; Tb5Te9 −21.033; TbTe3 −4.389.
ΔE = 12×(0.000) + 1×(−21.033) + 7×(−4.389) − 12×(−0.132) − 6×(−8.157) ≈ −1.23 ± 1.5 eV

KF + CsF: no products of lower energy found

2 In2Se3 + 3 Sn -> 2 SnSe + In4SnSe4
Formation energies (eV): In2Se3 −3.296; Sn 0.000; SnSe −0.991; In4SnSe4 −5.193.
ΔE = 2×(−0.991) + 1×(−5.193) − 2×(−3.296) − 3×(0.000) ≈ −0.58 ± 0.5 eV

Pm2O3 + Ac: no products of lower energy found

RhBr3 + LaBr3: no products of lower energy found

Gd2Se3 + Lu -> 2 GdSe + LuSe
Formation energies (eV): Gd2Se3 −10.823; Lu 0.000; GdSe −4.113; LuSe −3.623.
ΔE = 2×(−4.113) + 1×(−3.623) − 1×(−10.823) − 1×(0.000) ≈ −1.03 ± 0.2 eV

Ga2S3 + 2 Tb -> 2 Ga + Tb2S3
Formation energies (eV): Ga2S3 −4.34; Tb 0.00; Ga 0.00; Tb2S3 −11.98.
ΔE = 2×(0.00) + 1×(−11.98) − 1×(−4.34) − 2×(0.00) = −7.64 ± 0.2 eV